Reaction energies between solids at 0 K (calculated, machine-learned potential)

Na3N + AlCl3 ⟶ 3 NaCl + AlN
Formation energies (eV): Na3N 0.82; AlCl3 -7.37; NaCl -4.28; AlN -3.26.
ΔE = 3×(-4.28) + 1×(-3.26) − 1×(0.82) − 1×(-7.37) = -9.55 ± 0.3 eV

K2Te + SrBr2 ⟶ 2 KBr + SrTe
Formation energies (eV): K2Te -3.557; SrBr2 -7.359; KBr -4.010; SrTe -4.043.
ΔE = 2×(-4.010) + 1×(-4.043) − 1×(-3.557) − 1×(-7.359) ≈ -1.15 ± 0.18 eV

2 KF + BaBr2 ⟶ 2 KBr + BaF2
Formation energies (eV): KF -5.888; BaBr2 -7.747; KBr -4.010; BaF2 -12.581.
ΔE = 2×(-4.010) + 1×(-12.581) − 2×(-5.888) − 1×(-7.747) ≈ -1.08 ± 0.05 eV

3 MgF2 + 2 LuCl3 ⟶ 3 MgCl2 + 2 LuF3
Formation energies (eV): MgF2 -11.684; LuCl3 -9.879; MgCl2 -6.670; LuF3 -17.445.
ΔE = 3×(-6.670) + 2×(-17.445) − 3×(-11.684) − 2×(-9.879) ≈ -0.09 ± 0.12 eV

3 BaS + Gd2Te3 ⟶ 3 BaTe + Gd2S3
Formation energies (eV): BaS -4.907; Gd2Te3 -8.194; BaTe -4.203; Gd2S3 -11.974.
ΔE = 3×(-4.203) + 1×(-11.974) − 3×(-4.907) − 1×(-8.194) ≈ -1.67 ± 0.3 eV

2 BeS + ZrBr4 ⟶ 2 BeBr2 + ZrS2
Formation energies (eV): BeS -2.67; ZrBr4 -7.22; BeBr2 -3.67; ZrS2 -5.23.
ΔE = 2×(-3.67) + 1×(-5.23) − 2×(-2.67) − 1×(-7.22) = -0.01 ± 0.2 eV

* * *

Na3N + NdI3 = 3 NaI + NdN
Formation energies (kJ/mol): Na3N 79; NdI3 -594; NaI -290; NdN -305.
ΔE = 3×(-290) + 1×(-305) − 1×(79) − 1×(-594) = -660 ± 30 kJ/mol

2 NaF + CdO = Na2O + CdF2
Formation energies (kJ/mol): NaF -576; CdO -257; Na2O -414; CdF2 -705.
ΔE = 1×(-414) + 1×(-705) − 2×(-576) − 1×(-257) = 290 ± 10 kJ/mol

Rb2Se + CdTe = Rb2Te + CdSe
Formation energies (kJ/mol): Rb2Se -361.6; CdTe -102.5; Rb2Te -339.5; CdSe -145.3.
ΔE = 1×(-339.5) + 1×(-145.3) − 1×(-361.6) − 1×(-102.5) ≈ -21 ± 14 kJ/mol

2 KCl + BeF2 = 2 KF + BeCl2
Formation energies (kJ/mol): KCl -437; BeF2 -1035; KF -568; BeCl2 -501.
ΔE = 2×(-568) + 1×(-501) − 2×(-437) − 1×(-1035) = 272 ± 5 kJ/mol

2 Na2O + ZrTe2 = 2 Na2Te + ZrO2
Formation energies (kJ/mol): Na2O -414.0; ZrTe2 -297.1; Na2Te -321.5; ZrO2 -1099.8.
ΔE = 2×(-321.5) + 1×(-1099.8) − 2×(-414.0) − 1×(-297.1) ≈ -618 ± 30 kJ/mol

GaCl3 + YN = GaN + YCl3
Formation energies (kJ/mol): GaCl3 -522; YN -372; GaN -132; YCl3 -1018.
ΔE = 1×(-132) + 1×(-1018) − 1×(-522) − 1×(-372) = -256 ± 20 kJ/mol

Y2Se3 + La2S3 = Y2S3 + La2Se3
Formation energies (kJ/mol): Y2Se3 -1060; La2S3 -1201; Y2S3 -1175; La2Se3 -1111.
ΔE = 1×(-1175) + 1×(-1111) − 1×(-1060) − 1×(-1201) = -25 ± 30 kJ/mol

3 ZnO + 2 AlF3 = 3 ZnF2 + Al2O3
Formation energies (kJ/mol): ZnO -352.3; AlF3 -1515.1; ZnF2 -772.5; Al2O3 -1684.9.
ΔE = 3×(-772.5) + 1×(-1684.9) − 3×(-352.3) − 2×(-1515.1) ≈ 85 ± 20 kJ/mol

CsI + AgF = CsF + AgI
Formation energies (kJ/mol): CsI -348; AgF -204; CsF -555; AgI -62.
ΔE = 1×(-555) + 1×(-62) − 1×(-348) − 1×(-204) = -65 ± 3 kJ/mol

3 BeCl2 + Ga2O3 = 3 BeO + 2 GaCl3
Formation energies (kJ/mol): BeCl2 -501; Ga2O3 -1099; BeO -611; GaCl3 -522.
ΔE = 3×(-611) + 2×(-522) − 3×(-501) − 1×(-1099) = -275 ± 20 kJ/mol

* * *

Polymorphs of NaN3 (±0.6 kcal/mol)

A) P-1, 55.6 Å³ per formula unit, relative energy 0.0 kcal/mol; a = 3.579 Å, b = 3.579 Å, c = 5.295 Å, α = 71.6 °, β = 76.2 °, γ = 60.2 °
   Na (0.500, 0.500, 0.500): 8 N at 2.46–3.08 Å
   N (0.000, 0.000, 0.000): 2 N at 1.18 Å, 2 Na at 3.08 Å
   N (0.864, 0.945, 0.227): 1 N at 1.18 Å, 3 Na at 2.46–2.52 Å
B) P-1, 77.9 Å³ per formula unit, relative energy 66.2 kcal/mol; a = 3.441 Å, b = 3.485 Å, c = 6.648 Å, α = 102.1 °, β = 91.1 °, γ = 90.0 °
   Na (0.000, 0.000, 0.000): 6 N at 2.45–2.79 Å
   N (0.500, 0.500, 0.000): 4 Na at 2.45 Å
   N (0.004, 0.030, 0.423): 1 N at 1.09 Å, 1 Na at 2.79 Å
C) C2/m, 55.6 Å³ per formula unit, relative energy 0.0 kcal/mol; a = 6.217 Å, b = 3.576 Å, c = 5.644 Å, β = 117.6 °
   Na (0.500, 0.000, 0.000): 8 N at 2.46–3.08 Å
   N (0.500, 0.500, 0.500): 2 N at 1.18 Å, 2 Na at 3.08 Å
   N (0.455, 0.500, 0.273): 1 N at 1.18 Å, 3 Na at 2.46–2.52 Å
D) P-1, 77.7 Å³ per formula unit, relative energy 66.2 kcal/mol; a = 3.456 Å, b = 3.468 Å, c = 6.653 Å, α = 100.3 °, β = 97.8 °, γ = 90.0 °
   Na (0.000, 0.000, 0.000): 6 N at 2.45–2.79 Å
   N (0.022, 0.028, 0.424): 1 N at 1.10 Å, 1 Na at 2.79 Å
   N (0.500, 0.500, 0.000): 4 Na at 2.45 Å
E) C2/m, 55.3 Å³ per formula unit, relative energy 0.0 kcal/mol; a = 6.098 Å, b = 3.639 Å, c = 5.169 Å, β = 105.4 °
   Na (0.500, 0.500, 0.500): 6 N at 2.44–2.50 Å
   N (0.107, 0.500, 0.226): 1 N at 1.18 Å, 3 Na at 2.44–2.50 Å
   N (0.000, 0.500, 0.000): 2 N at 1.18 Å
F) R-3m, 56.9 Å³ per formula unit, relative energy 0.2 kcal/mol; a = 3.598 Å, c = 15.213 Å
   Na (0.667, 0.333, 0.833): 6 N at 2.48 Å
   N (0.333, 0.667, 0.744): 1 N at 1.18 Å, 3 Na at 2.48 Å
   N (0.333, 0.667, 0.667): 2 N at 1.18 Å
G) P-1, 77.5 Å³ per formula unit, relative energy 66.2 kcal/mol; a = 3.434 Å, b = 3.488 Å, c = 6.647 Å, α = 76.9 °, β = 89.7 °, γ = 90.0 °
   Na (0.000, 0.000, 0.000): 6 N at 2.45–2.79 Å
   N (0.500, 0.500, 0.000): 4 Na at 2.45 Å
   N (0.002, 0.032, 0.577): 1 N at 1.10 Å, 1 Na at 2.79 Å

* * *

Reaction energies between solids at 0 K

2 Na3N + 3 BeSe ⟶ 3 Na2Se + Be3N2
Formation energies (kJ/mol): Na3N 79; BeSe -203; Na2Se -367; Be3N2 -601.
ΔE = 3×(-367) + 1×(-601) − 2×(79) − 3×(-203) = -1251 ± 50 kJ/mol

NdI3 + LuBr3 ⟶ NdBr3 + LuI3
Formation energies (kJ/mol): NdI3 -593.9; LuBr3 -768.2; NdBr3 -841.7; LuI3 -557.7.
ΔE = 1×(-841.7) + 1×(-557.7) − 1×(-593.9) − 1×(-768.2) ≈ -37 ± 6 kJ/mol

2 Cs2Se + HfO2 ⟶ 2 Cs2O + HfSe2
Formation energies (kJ/mol): Cs2Se -374; HfO2 -1122; Cs2O -339; HfSe2 -445.
ΔE = 2×(-339) + 1×(-445) − 2×(-374) − 1×(-1122) = 747 ± 30 kJ/mol

3 CaTe + Gd2S3 ⟶ 3 CaS + Gd2Te3
Formation energies (kJ/mol): CaTe -365.5; Gd2S3 -1155.3; CaS -475.2; Gd2Te3 -790.6.
ΔE = 3×(-475.2) + 1×(-790.6) − 3×(-365.5) − 1×(-1155.3) ≈ 36 ± 30 kJ/mol

ScCl3 + YF3 ⟶ ScF3 + YCl3
Formation energies (kJ/mol): ScCl3 -951.0; YF3 -1734.3; ScF3 -1652.7; YCl3 -1017.9.
ΔE = 1×(-1652.7) + 1×(-1017.9) − 1×(-951.0) − 1×(-1734.3) ≈ 15 ± 6 kJ/mol

6 AgF + La2O3 ⟶ 3 Ag2O + 2 LaF3
Formation energies (kJ/mol): AgF -204.1; La2O3 -1791.9; Ag2O -34.8; LaF3 -1724.6.
ΔE = 3×(-34.8) + 2×(-1724.6) − 6×(-204.1) − 1×(-1791.9) ≈ -537 ± 30 kJ/mol

2 RbCl + BaS ⟶ Rb2S + BaCl2
Formation energies (kJ/mol): RbCl -436.05; BaS -473.41; Rb2S -350.83; BaCl2 -865.07.
ΔE = 1×(-350.83) + 1×(-865.07) − 2×(-436.05) − 1×(-473.41) ≈ 130 ± 13 kJ/mol

2 SrCl2 + HfTe2 ⟶ 2 SrTe + HfCl4
Formation energies (kJ/mol): SrCl2 -837; HfTe2 -287; SrTe -390; HfCl4 -1003.
ΔE = 2×(-390) + 1×(-1003) − 2×(-837) − 1×(-287) = 178 ± 30 kJ/mol

* * *

2 Na3N + 3 K2O ⟶ 3 Na2O + 2 K3N   22 ± 60 kJ/mol
BeI2 + CdO ⟶ BeO + CdI2   -349 ± 8 kJ/mol
3 Ag2O + Lu2Te3 ⟶ 3 Ag2Te + Lu2O3   -1151 ± 40 kJ/mol

* * *

Na3N + YBr3 = 3 NaBr + YN   -7.07 ± 0.3 eV
3 Na2Te + 2 LuCl3 = 6 NaCl + Lu2Te3   -3.80 ± 0.5 eV
K2Se + BaF2 = 2 KF + BaSe   -0.14 ± 0.18 eV
CaF2 + SrBr2 = CaBr2 + SrF2   0.40 ± 0.04 eV
3 CaO + 2 GdBr3 = 3 CaBr2 + Gd2O3   -3.39 ± 0.2 eV
ScBr3 + LaI3 = ScI3 + LaBr3   -0.02 ± 0.06 eV
Li2O + 2 AgI = 2 LiI + Ag2O   1.52 ± 0.12 eV
3 SrI2 + Sc2S3 = 3 SrS + 2 ScI3   3.42 ± 0.3 eV
2 ZnTe + ZrF4 = 2 ZnF2 + ZrTe2   3.22 ± 0.3 eV
2 Gd2O3 + 3 HfSe2 = 2 Gd2Se3 + 3 HfO2   -4.60 ± 0.6 eV